Lowest-energy products of mixtures of solids, 0 K (calculated, from a machine-learned potential)

PmBr3 + Hg2Br2: no products of lower energy found

BeBr2 + TaBr5: no products of lower energy found

* * *

LiI + IrI3: no products of lower energy found
PbCl2 + NdCl3: no products of lower energy found
2 Ir2S3 + 3 Zr = 4 Ir + 3 ZrS2   −11.16 ± 0.4 eV
Np2Se5 + 10 Rb = 2 Np + 5 Rb2Se   −8.89 ± 0.7 eV
Cs2Se + Li2Se: no products of lower energy found
HfSe2 + 2 Mg = Hf + 2 MgSe   −1.48 ± 0.19 eV
GdBr3 + SmBr3: no products of lower energy found
ThBr4 + NbBr5: no products of lower energy found
LaI3 + Pm = LaI2 + PmI   −0.11 ± 0.1 eV
3 PbS + 2 Ac = 3 Pb + Ac2S3   −9.46 ± 0.7 eV

* * *

EuN + Ac: no products of lower energy found
In2O3 + Pb: no products of lower energy found